## Relaxed crystal structures (computed, from a machine-learned potential, ±0.7 kcal/mol per atom)

CsSbClF3
Space group I-42m (No. 121), 48 atoms in the conventional cell
Cell: a = 9.820 Å, c = 11.392 Å
Cs ×4; neighbours 6 F at 3.08 Å, 4 Cl at 3.61 Å
Cs ×4; neighbours 8 F at 3.12–3.57 Å, 4 Cl at 3.50 Å
Sb ×8; neighbours 3 F at 1.93–1.97 Å
Cl ×8; neighbours 4 Cs at 3.50–3.61 Å
F ×16; neighbours 1 Sb at 1.97 Å, 2 Cs at 3.09–3.12 Å
F ×8; neighbours 1 Sb at 1.93 Å, 3 Cs at 3.08–3.57 Å
Volume 137.3 Å³ per formula unit, formation energy −335 kcal/mol

Cs2SeClF6
Space group Fm-3m (No. 225), 40 atoms in the conventional cell
Cell: a = 9.385 Å
Cs ×8; neighbours 12 F at 3.35 Å, 4 Cl at 4.06 Å
Se ×4; neighbours 6 F at 1.88 Å
Cl ×4; neighbours 8 Cs at 4.06 Å
F ×24; neighbours 1 Se at 1.88 Å, 4 Cs at 3.35 Å
Volume 206.7 Å³ per formula unit, formation energy −445 kcal/mol